Crystal structure (calculated, machine-learned potential, ±0.7 kcal/mol per atom)

Na5Zr4Si3P3O24
Space group P1 (No. 1), 117 atoms in the conventional cell
Cell: a = 9.005 Å, b = 9.013 Å, c = 22.338 Å, α = 89.91 °, β = 89.88 °, γ = 60.03 °
Na: neighbours 6 to 8 O at 2.34–3.03 Å
Zr: neighbours 6 O at 1.96–2.22 Å
Si: neighbours 4 O at 1.60–1.64 Å
P: neighbours 4 O at 1.51–1.55 Å
O: neighbours 0 to 1 P at 1.51–1.55 Å, 1 Zr at 1.96–2.22 Å, 0 to 3 Na at 2.34–3.03 Å, 0 to 1 Si at 1.60–1.64 Å
Volume 523.5 Å³ per formula unit, formation energy -2756 kcal/mol